# TlAlSe2 polymorphs (calculated, ±7 meV/atom)

a) I4/mcm, 100.8 Å³ per formula unit, energy above the lowest 0 meV/atom; a = 7.980 Å, c = 6.333 Å
   Al: 4 Se at 2.41 Å
   Tl: 8 Se at 3.39 Å
   Se: 2 Al at 2.41 Å, 4 Tl at 3.39 Å

b) C2/c, 109.1 Å³ per formula unit, energy above the lowest 1 meV/atom; a = 10.673 Å, b = 10.680 Å, c = 15.547 Å, β = 100.0 °
   Al: 4 Se at 2.37–2.38 Å
   Tl: 6 to 7 Se at 3.30–3.76 Å
   Se: 2 Al at 2.37–2.38 Å, 2 to 4 Tl at 3.30–3.76 Å


# TlB5O12 polymorphs (±12 kJ/mol)

a) P2_1/c, 215.9 Å³ per formula unit, energy above the lowest 0.0 kJ/mol; a = 9.882 Å, b = 7.771 Å, c = 11.829 Å, β = 108.1 °
   Tl: 7 O at 1.97–2.93 Å
   B: 3 to 4 O at 1.34–1.51 Å
   O: 0 to 2 B at 1.34–1.51 Å, 0 to 1 Tl at 1.97–2.93 Å, 0 to 1 O at 1.21–1.44 Å

b) P2_1/c, 199.8 Å³ per formula unit, energy above the lowest 123.8 kJ/mol; a = 9.066 Å, b = 7.367 Å, c = 12.042 Å, β = 96.3 °
   Tl: 7 O at 1.99–3.08 Å
   B: 3 to 4 O at 1.34–1.51 Å
   O: 0 to 2 B at 1.34–1.51 Å, 0 to 1 Tl at 1.99–3.08 Å, 0 to 1 O at 1.33 Å


# TlBa2AlV2O7 polymorphs (±2 kcal/mol)

a) Pm, 205.8 Å³ per formula unit, energy above the lowest 0.0 kcal/mol
   Ba: 6 to 7 O at 2.52–3.25 Å
   Al: 4 O at 1.75–1.85 Å
   Tl: 2 O at 2.31 Å
   V: 4 to 5 O at 1.77–2.02 Å
   O: 0 to 2 V at 1.77–2.02 Å, 0 to 4 Ba at 2.52–3.25 Å, 0 to 2 Al at 1.75–1.85 Å, 0 to 2 Tl at 2.31 Å

b) Pm, 204.6 Å³ per formula unit, energy above the lowest 0.0 kcal/mol
   Ba: 6 to 7 O at 2.51–3.27 Å
   Al: 4 O at 1.75–1.85 Å
   Tl: 2 O at 2.31 Å
   V: 4 to 5 O at 1.77–2.02 Å
   O: 0 to 2 V at 1.77–2.02 Å, 0 to 4 Ba at 2.51–3.27 Å, 0 to 2 Al at 1.75–1.85 Å, 0 to 2 Tl at 2.31 Å


# TlBa2MgYMn2O7 polymorphs (±9 kJ/mol)

1) Pm, 232.0 Å³ per formula unit, energy above the lowest 70.4 kJ/mol; a = 3.936 Å, b = 3.748 Å, c = 15.727 Å, β = 90.4 °
   Ba: 8 to 9 O at 2.59–3.37 Å
   Y: 8 O at 2.31–2.47 Å
   Mg: 2 O at 1.95 Å
   Mn: 5 O at 1.91–2.10 Å
   Tl: 1 O at 2.36 Å
   O: 0 to 2 Mn at 1.91–2.10 Å, 1 to 4 Ba at 2.59–3.37 Å, 0 to 2 Y at 2.31–2.47 Å, 0 to 2 Mg at 1.95 Å, 0 to 1 Tl at 2.36 Å

2) P1, 220.2 Å³ per formula unit, energy above the lowest 0.0 kJ/mol; a = 3.568 Å, b = 4.178 Å, c = 15.008 Å, α = 97.9 °, β = 96.4 °, γ = 90.1 °
   Ba: 6 O at 2.53–3.07 Å
   Y: 6 O at 2.16–2.44 Å
   Mg: 5 O at 2.01–2.12 Å
   Mn: 4 O at 1.94–2.17 Å
   Tl: 4 O at 2.30–2.96 Å
   O: 0 to 2 Mn at 1.94–2.17 Å, 0 to 4 Ba at 2.53–3.07 Å, 0 to 2 Tl at 2.30–2.96 Å, 0 to 2 Mg at 2.01–2.12 Å, 0 to 2 Y at 2.16–2.44 Å


# TlBiS2 polymorphs (±0.6 kcal/mol)

1) R-3m, 104.6 Å³ per formula unit, relative energy 0.0 kcal/mol; a = 4.082 Å, c = 21.744 Å
   Tl (0.333, 0.667, 0.167): 6 S at 3.13 Å
   Bi (0.000, 0.000, 0.000): 6 S at 2.83 Å
   S (0.000, 0.000, 0.261): 3 Bi at 2.83 Å, 3 Tl at 3.13 Å
2) Pm, 106.5 Å³ per formula unit, relative energy 6.9 kcal/mol; a = 4.264 Å, b = 4.069 Å, c = 6.368 Å, β = 105.4 °
   Tl (0.906, 0.500, 0.969): 6 S at 2.99–3.44 Å
   Bi (0.533, 0.000, 0.470): 5 S at 2.44–3.21 Å
   S (0.123, 0.500, 0.487): 4 Bi at 2.70–3.21 Å, 2 Tl at 3.18–3.44 Å
   S (0.438, 0.000, 0.074): 1 Bi at 2.44 Å, 4 Tl at 2.99–3.05 Å
3) P-1, 108.0 Å³ per formula unit, relative energy 5.0 kcal/mol; a = 6.090 Å, b = 6.092 Å, c = 7.111 Å, α = 115.2 °, β = 105.1 °, γ = 101.2 °
   Tl (0.915, 0.668, 0.751): 6 S at 3.00–3.23 Å
   Bi (0.602, 0.852, 0.249): 4 S at 2.56–2.84 Å
   S (0.578, 0.417, 0.228): 2 Bi at 2.56–2.84 Å, 3 Tl at 3.00–3.21 Å
   S (0.189, 0.848, 0.274): 2 Bi at 2.56–2.83 Å, 3 Tl at 3.00–3.23 Å


# TlBrO3 polymorphs (±7 meV/atom)

A) R3m, 86.1 Å³ per formula unit, relative energy 0 meV/atom; a = 6.077 Å, c = 8.079 Å
   Tl (0.333, 0.667, 0.677): 9 O at 2.91–3.10 Å
   Br (0.333, 0.667, 0.166): 3 O at 1.66 Å
   O (0.046, 0.523, 0.081): 1 Br at 1.66 Å, 3 Tl at 2.91–3.10 Å
B) P1, 77.3 Å³ per formula unit, relative energy 75 meV/atom; a = 3.490 Å, b = 3.777 Å, c = 6.586 Å, α = 86.7 °, β = 83.7 °, γ = 63.6 °
   Tl (0.249, 0.888, 0.963): 7 O at 2.20–2.98 Å
   Br (0.812, 0.301, 0.518): 1 O at 1.91 Å
   O (0.577, 0.256, 0.856): 3 Tl at 2.20–2.30 Å
   O (0.053, 0.338, 0.249): 1 O at 1.44 Å, 1 Br at 1.91 Å, 2 Tl at 2.44–2.98 Å
   O (0.801, 0.725, 0.167): 1 O at 1.44 Å, 2 Tl at 2.22–2.30 Å